Crystal structures (calculated, from a machine-learned potential, ±0.03 eV/atom)

### TaAsO4
Space group P2_1 (No. 4), 12 atoms in the conventional cell
Cell: a = 4.009 Å, b = 5.495 Å, c = 7.369 Å, β = 105.68 °
Ta ×2 at 0.0645 0.7068 0.6881; neighbours 6 O at 1.86–2.16 Å
As ×2 at 0.4044 0.8021 0.1555; neighbours 3 O at 1.75–2.03 Å
O ×2 at 0.3956 0.1281 0.2841; neighbours 2 Ta at 1.96–2.16 Å, 1 As at 2.03 Å
O ×2 at 0.2274 0.8932 0.9199; neighbours 1 As at 1.76 Å, 1 Ta at 1.95 Å
O ×2 at 0.1790 0.4008 0.8406; neighbours 1 As at 1.75 Å, 1 Ta at 2.01 Å
O ×2 at 0.0094 0.9845 0.5379; neighbours 2 Ta at 1.86–2.02 Å
Volume 78.2 Å³ per formula unit, formation energy -2.274 eV/atom

### TaAsO4
Space group Pc (No. 7), 12 atoms in the conventional cell
Cell: a = 5.040 Å, b = 5.455 Å, c = 5.601 Å, β = 100.66 °
Ta ×2 at 0.4965 0.8360 0.4907; neighbours 6 O at 1.90–2.16 Å
As ×2 at 0.9490 0.6893 0.0737; neighbours 3 O at 1.80 Å
O ×2 at 0.2056 0.3661 0.8378; neighbours 1 As at 1.80 Å, 1 Ta at 1.91 Å
O ×2 at 0.3423 0.8946 0.7709; neighbours 2 Ta at 1.90–1.98 Å
O ×2 at 0.7366 0.1091 0.7134; neighbours 1 As at 1.81 Å, 2 Ta at 2.16 Å
O ×2 at 0.7418 0.5758 0.5984; neighbours 1 As at 1.80 Å, 1 Ta at 1.91 Å
Volume 75.7 Å³ per formula unit, formation energy -2.304 eV/atom